Crystal structures (calculated, machine-learned potential, ±0.05 eV per atom)

Rb4MgFe8H6Se16O50
Space group P-1 (No. 2), 85 atoms in the conventional cell
Cell: a = 7.658 Å, b = 10.244 Å, c = 15.770 Å, α = 77.81 °, β = 88.49 °, γ = 86.12 °
Rb ×2 at 0.5184 0.7023 0.2635
Rb ×2 at 0.9137 0.6988 0.8414
Mg ×1 at 0.5000 0.0000 0.5000
Fe ×2 at 0.5914 0.2619 0.3075
Fe ×2 at 0.7481 0.6498 0.5208
Fe ×2 at 0.5554 0.7487 0.9972
Fe ×2 at 0.9814 0.0986 0.7702
H ×2 at 0.2194 0.6152 0.1007
H ×2 at 0.9977 0.7092 0.6214
H ×2 at 0.8048 0.7636 0.6503
Se ×2 at 0.5541 0.4612 0.1203
Se ×2 at 0.8100 0.9480 0.4013
Se ×2 at 0.6923 0.0336 0.9339
Se ×2 at 0.9629 0.3808 0.6346
Se ×2 at 0.6786 0.3781 0.4534
Se ×2 at 0.7104 0.1027 0.1508
Se ×2 at 0.6705 0.9863 0.6839
Se ×2 at 0.9635 0.7479 0.0821
O ×2 at 0.5072 0.4298 0.2285
O ×2 at 0.4537 0.6181 0.0956
O ×2 at 0.4008 0.3802 0.0804
O ×2 at 0.6672 0.8381 0.4579
O ×2 at 0.6597 0.0822 0.3935
O ×2 at 0.7985 0.9092 0.3029
O ×2 at 0.4878 0.1128 0.9300
O ×2 at 0.6527 0.8901 0.9023
O ×2 at 0.7713 0.1271 0.8410
O ×2 at 0.8636 0.2416 0.6812
O ×2 at 0.0244 0.3424 0.5372
O ×2 at 0.7806 0.4797 0.6056
O ×2 at 0.6538 0.5480 0.4353
O ×2 at 0.7860 0.3502 0.3623
O ×2 at 0.4844 0.3348 0.4155
O ×2 at 0.7395 0.2163 0.2147
O ×2 at 0.6847 0.2096 0.0532
O ×2 at 0.9209 0.0498 0.1366
O ×2 at 0.6922 0.0211 0.5768
O ×2 at 0.8815 0.9625 0.7163
O ×2 at 0.6289 0.8177 0.7076
O ×2 at 0.7966 0.6829 0.0433
O ×2 at 0.8906 0.7641 0.1809
O ×2 at 0.0940 0.5973 0.1090
O ×2 at 0.8775 0.7396 0.6033
Volume 1206.3 Å³ per formula unit, formation energy -111.84 eV per formula unit

MgFe4H42S6O46
Space group P-1 (No. 2), 99 atoms in the conventional cell
Cell: a = 7.353 Å, b = 7.402 Å, c = 18.147 Å, α = 98.10 °, β = 94.28 °, γ = 102.28 °
Mg ×1 at 0.0000 0.0000 0.0000
Fe ×2 at 0.4448 0.2112 0.6838
Fe ×2 at 0.1997 0.4011 0.3317
H ×2 at 0.5454 0.5070 0.3768
H ×2 at 0.8830 0.7471 0.2580
H ×2 at 0.7452 0.5509 0.2604
H ×2 at 0.8536 0.8893 0.4162
H ×2 at 0.6914 0.9773 0.4472
H ×2 at 0.8970 0.8875 0.1251
H ×2 at 0.9986 0.7433 0.0872
H ×2 at 0.8077 0.8284 0.5709
H ×2 at 0.7472 0.6248 0.5216
H ×2 at 0.6825 0.1239 0.0138
H ×2 at 0.6347 0.9368 0.9556
H ×2 at 0.5956 0.8372 0.7188
H ×2 at 0.8018 0.9523 0.7391
H ×2 at 0.9028 0.6480 0.9102
H ×2 at 0.9935 0.8009 0.8660
H ×2 at 0.5477 0.3711 0.0704
H ×2 at 0.6075 0.2626 0.1310
H ×2 at 0.7153 0.3583 0.4538
H ×2 at 0.8492 0.4988 0.4150
H ×2 at 0.3403 0.3220 0.9317
H ×2 at 0.4999 0.3325 0.8809
S ×2 at 0.7874 0.1735 0.2615
S ×2 at 0.7779 0.1844 0.5793
S ×2 at 0.8101 0.3427 0.7991
O ×2 at 0.9356 0.2553 0.3256
O ×2 at 0.7073 0.3195 0.2350
O ×2 at 0.3651 0.9510 0.7073
O ×2 at 0.1363 0.9323 0.7971
O ×2 at 0.8813 0.3814 0.6076
O ×2 at 0.6774 0.1742 0.5059
O ×2 at 0.6441 0.1194 0.6324
O ×2 at 0.9115 0.0639 0.5757
O ×2 at 0.8568 0.3989 0.8792
O ×2 at 0.1321 0.4907 0.2382
O ×2 at 0.9023 0.1954 0.7699
O ×2 at 0.6029 0.2743 0.7825
O ×2 at 0.4563 0.5402 0.3407
O ×2 at 0.2381 0.3124 0.7269
O ×2 at 0.2829 0.1310 0.5847
O ×2 at 0.9108 0.8208 0.0765
O ×2 at 0.2510 0.3031 0.4283
O ×2 at 0.2633 0.9610 0.0193
O ×2 at 0.2756 0.1748 0.2750
O ×2 at 0.9429 0.7826 0.9128
O ×2 at 0.5623 0.2464 0.0785
O ×2 at 0.7328 0.4807 0.4376
O ×2 at 0.4635 0.3933 0.9261
Volume 949.8 Å³ per formula unit, formation energy -133.65 eV per formula unit

NaFe2Mo2H3O10
Space group P1 (No. 1), 18 atoms in the conventional cell
Cell: a = 5.698 Å, b = 5.715 Å, c = 7.586 Å, α = 68.55 °, β = 68.70 °, γ = 68.08 °
Na ×1 at 0.5000 0.4992 0.5009
Fe ×1 at 0.9890 0.5023 0.9960
Fe ×1 at 0.5024 0.9900 0.9963
Mo ×1 at 0.0825 0.0799 0.7125
Mo ×1 at 0.9182 0.9193 0.2865
H ×1 at 0.6786 0.6750 0.7782
H ×1 at 0.3109 0.3162 0.2312
H ×1 at 0.4667 0.4704 0.0211
O ×1 at 0.1712 0.1680 0.8825
O ×1 at 0.8341 0.8371 0.1116
O ×1 at 0.6492 0.6437 0.9185
O ×1 at 0.3433 0.3515 0.0886
O ×1 at 0.2359 0.2375 0.4795
O ×1 at 0.7627 0.7584 0.5159
O ×1 at 0.2618 0.8128 0.2587
O ×1 at 0.8092 0.2603 0.2628
O ×1 at 0.7392 0.1866 0.7421
O ×1 at 0.1921 0.7388 0.7393
Volume 205.8 Å³ per formula unit, formation energy -31.12 eV per formula unit

FeMo2H7O11
Space group P1 (No. 1), 21 atoms in the conventional cell
Cell: a = 5.722 Å, b = 5.930 Å, c = 7.721 Å, α = 110.56 °, β = 94.44 °, γ = 112.53 °
Fe ×1 at 0.4870 0.9961 0.4883
Mo ×1 at 0.1009 0.2215 0.7933
Mo ×1 at 0.8739 0.7728 0.2047
H ×1 at 0.2600 0.4665 0.2761
H ×1 at 0.4056 0.5245 0.4799
H ×1 at 0.7684 0.4798 0.5060
H ×1 at 0.7227 0.5133 0.7152
H ×1 at 0.3845 0.1149 0.0334
H ×1 at 0.5750 0.0207 0.1263
H ×1 at 0.3831 0.8267 0.9101
O ×1 at 0.3171 0.5906 0.4114
O ×1 at 0.6458 0.4111 0.5768
O ×1 at 0.1737 0.2617 0.0310
O ×1 at 0.7870 0.6347 0.9579
O ×1 at 0.4951 0.0191 0.0046
O ×1 at 0.7587 0.0341 0.6810
O ×1 at 0.2629 0.0381 0.6674
O ×1 at 0.2222 0.9629 0.2908
O ×1 at 0.7011 0.9768 0.2955
O ×1 at 0.2157 0.5300 0.7806
O ×1 at 0.7787 0.5204 0.2817
Volume 219.6 Å³ per formula unit, formation energy -30.94 eV per formula unit

FeH18N3O18
Space group P2_1/c (No. 14), 160 atoms in the conventional cell
Cell: a = 13.988 Å, b = 9.406 Å, c = 10.969 Å, β = 95.24 °
Fe ×2 at 0.0000 0.5000 0.5000
Fe ×2 at 0.5000 0.5000 0.0000
H ×4 at 0.6818 0.9591 0.0991
H ×4 at 0.6893 0.0829 0.0076
H ×4 at 0.0081 0.4388 0.1169
H ×4 at 0.8971 0.4426 0.0770
H ×4 at 0.5334 0.1012 0.1105
H ×4 at 0.4262 0.0639 0.0681
H ×4 at 0.9010 0.4167 0.6900
H ×4 at 0.9355 0.2833 0.6162
H ×4 at 0.1516 0.3383 0.5672
H ×4 at 0.1140 0.2985 0.4279
H ×4 at 0.8619 0.3664 0.3717
H ×4 at 0.9348 0.4075 0.2727
H ×4 at 0.3612 0.4200 0.1378
H ×4 at 0.4362 0.2883 0.1247
H ×4 at 0.6516 0.3394 0.0675
H ×4 at 0.6074 0.2915 0.9312
H ×4 at 0.3723 0.3456 0.8611
H ×4 at 0.4464 0.4096 0.7717
N ×4 at 0.1923 0.5093 0.1231
N ×4 at 0.2163 0.2203 0.2773
N ×4 at 0.7016 0.3117 0.2898
O ×4 at 0.6436 0.0239 0.0462
O ×4 at 0.9473 0.3927 0.1285
O ×4 at 0.4675 0.1170 0.1293
O ×4 at 0.1990 0.4835 0.0133
O ×4 at 0.1127 0.5465 0.1584
O ×4 at 0.2638 0.4994 0.1993
O ×4 at 0.2455 0.1687 0.1826
O ×4 at 0.2752 0.2531 0.3663
O ×4 at 0.1288 0.2404 0.2842
O ×4 at 0.7385 0.3357 0.1934
O ×4 at 0.7531 0.3152 0.3913
O ×4 at 0.6147 0.2836 0.2903
O ×4 at 0.9213 0.3863 0.6105
O ×4 at 0.0965 0.3414 0.5048
O ×4 at 0.9270 0.4034 0.3617
O ×4 at 0.4247 0.3916 0.1150
O ×4 at 0.5957 0.3429 0.0064
O ×4 at 0.4291 0.4073 0.8572
Volume 359.3 Å³ per formula unit, formation energy -37.11 eV per formula unit

Fe3H8P4NO12
Space group P2_1/c (No. 14), 112 atoms in the conventional cell
Cell: a = 12.348 Å, b = 10.102 Å, c = 9.269 Å, β = 100.09 °
Fe ×4 at 0.3762 0.2475 0.8044
Fe ×4 at 0.5894 0.4349 0.7731
Fe ×4 at 0.1356 0.3730 0.6748
P ×4 at 0.2102 0.3962 0.0252
P ×4 at 0.3523 0.4793 0.5555
P ×4 at 0.5623 0.3449 0.1029
P ×4 at 0.0344 0.1137 0.8243
H ×4 at 0.0965 0.4101 0.9968
H ×4 at 0.3963 0.6058 0.5663
H ×4 at 0.6304 0.4547 0.1144
H ×4 at 0.1303 0.0466 0.8087
H ×4 at 0.9047 0.2470 0.1105
H ×4 at 0.8078 0.3247 0.9875
H ×4 at 0.7686 0.2330 0.1162
H ×4 at 0.8209 0.1575 0.9843
N ×4 at 0.8268 0.2403 0.0494
O ×4 at 0.2429 0.3597 0.8767
O ×4 at 0.2355 0.2189 0.6344
O ×4 at 0.4231 0.3948 0.6718
O ×4 at 0.5220 0.3237 0.9385
O ×4 at 0.3572 0.0672 0.8998
O ×4 at 0.4670 0.1206 0.6815
O ×4 at 0.2355 0.4926 0.5868
O ×4 at 0.0317 0.2434 0.7396
O ×4 at 0.0635 0.5287 0.7432
O ×4 at 0.0371 0.3601 0.4860
O ×4 at 0.7409 0.4748 0.9108
O ×4 at 0.6334 0.2683 0.6764
Volume 284.6 Å³ per formula unit, formation energy -44.15 eV per formula unit

FeH6PNO5
Space group P2_1 (No. 4), 28 atoms in the conventional cell
Cell: a = 5.619 Å, b = 4.778 Å, c = 8.801 Å, β = 90.00 °
Fe ×2 at 0.2479 0.5022 0.9768
P ×2 at 0.2560 0.0686 0.1954
H ×2 at 0.2513 0.8147 0.4616
H ×2 at 0.2515 0.4583 0.4556
H ×2 at 0.3899 0.6276 0.5974
H ×2 at 0.0898 0.6282 0.5868
H ×2 at 0.3680 0.0575 0.8050
H ×2 at 0.0941 0.0985 0.7982
N ×2 at 0.2462 0.6326 0.5261
O ×2 at 0.2519 0.7552 0.1701
O ×2 at 0.2438 0.1316 0.3659
O ×2 at 0.2446 0.1967 0.7873
O ×2 at 0.4824 0.2071 0.1261
O ×2 at 0.0475 0.2161 0.1104
Volume 118.2 Å³ per formula unit, formation energy -19.28 eV per formula unit

Fe3H12P4N2O16
Space group P2_1/c (No. 14), 74 atoms in the conventional cell
Cell: a = 9.283 Å, b = 8.123 Å, c = 9.351 Å, β = 99.28 °
Fe ×4 at 0.3679 0.1404 0.5026
Fe ×2 at 0.5000 0.5000 0.5000
P ×4 at 0.4039 0.7008 0.2099
P ×4 at 0.2014 0.4419 0.2654
H ×4 at 0.2824 0.9718 0.2626
H ×4 at 0.1270 0.0123 0.2980
H ×4 at 0.9628 0.7854 0.4474
H ×4 at 0.1464 0.8025 0.4611
H ×4 at 0.0724 0.7000 0.5881
H ×4 at 0.0630 0.6214 0.4213
N ×4 at 0.0630 0.7288 0.4811
O ×4 at 0.2038 0.3501 0.1248
O ×4 at 0.2477 0.6309 0.2364
O ×4 at 0.3726 0.8672 0.1402
O ×4 at 0.4958 0.7050 0.3601
O ×4 at 0.3136 0.3782 0.3900
O ×4 at 0.4621 0.5780 0.1111
O ×4 at 0.0495 0.4579 0.3008
O ×4 at 0.2297 0.0036 0.3415
Volume 347.9 Å³ per formula unit, formation energy -60.11 eV per formula unit